Crystal structure (computed, ±5 kJ/mol per atom)

### Ta2ReNi
Space group P4/mmm (No. 123), 4 atoms in the conventional cell
Cell: a = 4.387 Å, c = 3.181 Å
Ta ×2; neighbours 4 Re at 2.71 Å, 4 Ni at 2.71 Å, 6 Ta at 3.10–3.18 Å
Re ×1; neighbours 8 Ta at 2.71 Å, 4 Ni at 3.10 Å, 2 Re at 3.18 Å
Ni ×1; neighbours 8 Ta at 2.71 Å, 4 Re at 3.10 Å
Volume 61.2 Å³ per formula unit, formation energy -92 kJ/mol
Same arrangement of atoms: Ti2ReGa, Ti2WAl, Sc2CuIn, Zr2TcGa